## Ho4XCd (F-43m), X = Co, Rh and Ir (calculated, from a machine-learned potential, ±0.05 eV/atom)

Ho4CoCd: a 13.278 Å; X–Ho distance 2.71 Å; energy of formation -0.250 eV/atom. Ho4RhCd: a 13.407 Å; X–Ho distance 2.77 Å; energy of formation -0.486 eV/atom. Ho4IrCd: a 13.439 Å; X–Ho distance 2.76 Å; energy of formation -0.510 eV/atom.

* * *

## Polymorphs of Ce3Ho (±0.6 kcal/mol)

a) Pm-3m, 128.0 Å³ per formula unit, energy above the lowest 0.0 kcal/mol
   Ce: 4 Ho at 3.56 Å, 14 Ce at 3.56–5.04 Å
   Ho: 12 Ce at 3.56 Å

b) I4/mmm, 127.5 Å³ per formula unit, energy above the lowest 0.0 kcal/mol
   Ce: 14 Ce at 3.55–5.05 Å, 4 Ho at 3.56 Å
   Ce: 4 Ho at 3.55 Å, 12 Ce at 3.56–5.02 Å
   Ho: 12 Ce at 3.55 Å

* * *

## Coordination of Ho by Cl alone, 30 crystal sites

| neighbours | share |
| --- | --- |
| 6 | 57% |
| 7 | 33% |
| 8 | 10% |

* * *

## Lowest-energy products of mixtures of solids, 0 K

HoCl3 + ZnCl2: no products of lower energy found
Au2O3 + 2 Lu ⟶ 2 Au + Lu2O3   -451 ± 3 kcal/mol
Al2Te3 + 3 Mg ⟶ 2 Al + 3 MgTe   -84 ± 7 kcal/mol
PbF4 + DyF3: no products of lower energy found
Mn3N2 + AcN: no products of lower energy found
4 Cr2S3 + 6 Zr ⟶ 5 Cr + Cr3S4 + 2 Zr3S4   -309 ± 20 kcal/mol
6 BI3 + 6 CsI ⟶ 2 CsI3 + 3 CsI4 + CsB6I6   -33 ± 6 kcal/mol
2 AlN + 3 Gd ⟶ GdAl2 + 2 GdN   -51 ± 14 kcal/mol

* * *

HoCl3 + MgCl2: no products of lower energy found
CuS + Rh2S3 -> CuRh2S4   -10 ± 15 kJ/mol
BeSe + MgSe: no products of lower energy found
2 Tc2O7 + 7 Ti -> 4 Tc + 7 TiO2   -4522 ± 50 kJ/mol
NiF2 + Pt: no products of lower energy found
CdF2 + RhF3: no products of lower energy found
LaF3 + XeF4: no products of lower energy found
3 CeS2 + 4 Pm -> Ce + 2 CeS + 4 PmS   -928 ± 40 kJ/mol

* * *

HoCl3 + Ir: no products of lower energy found
2 Tb2Te3 + 4 UTe3 -> 3 TbUTe4 + TbUTe6   −55 ± 80 kJ/mol
AgBr + YbBr3: no products of lower energy found

* * *

## Polymorphs of K3HoCl6 (±6 kJ/mol)

A) P2_1/c, 289.1 Å³ per formula unit, energy above the lowest 0.0 kJ/mol; a = 12.929 Å, b = 7.699 Å, c = 12.388 Å, β = 110.3 °
   K: 8 Cl at 2.96–3.95 Å
   Ho: 6 Cl at 2.59–2.66 Å
   Cl: 1 Ho at 2.59–2.66 Å, 4 K at 2.96–3.95 Å
B) Fm-3m, 330.6 Å³ per formula unit, energy above the lowest 94.4 kJ/mol; a = 10.976 Å
   K: 6 to 12 Cl at 2.89–3.88 Å
   Ho: 6 Cl at 2.59 Å
   Cl: 1 Ho at 2.59 Å, 5 K at 2.89–3.88 Å

* * *

## Lowest-energy products of mixtures of solids, 0 K

HoCl3 + DyCl3: no products of lower energy found
3 PaCl5 + 5 Gd = 3 Pa + 5 GdCl3   -362 ± 10 kcal/mol
2 Tl2Te + Zr = 4 Tl + ZrTe2   -36 ± 6 kcal/mol
PBr5 + BBr3: no products of lower energy found
Al2S3 + 2 Tb = 2 Al + Tb2S3   -124 ± 6 kcal/mol
3 FeBr2 + 2 Lu = 3 Fe + 2 LuBr3   -199 ± 5 kcal/mol
NiO + Cr2O3: no products of lower energy found
ErCl3 + ThCl4: no products of lower energy found
PtSe2 + MgSe: no products of lower energy found
CCl3 + YbCl3: no products of lower energy found